Mixtures of solids and their lowest-energy products at 0 K (computed, from a machine-learned potential)

Al2Te3 + Cr: no products of lower energy found
2 HCl + 2 Ag → H2 + 2 AgCl   -16 ± 30 kJ/mol
CoI2 + BaI2: no products of lower energy found

---

Crystal structures of CuAlTe2 (±0.6 kcal/mol)

A) Fm-3m, 84.7 Å³ per formula unit, energy above the lowest 66.2 kcal/mol; a = 6.973 Å
   Al (0.000, 0.000, 0.000): 8 Te at 3.02 Å
   Cu (0.500, 0.000, 0.000): 8 Te at 3.02 Å
   Te (0.250, 0.250, 0.250): 4 Al at 3.02 Å, 4 Cu at 3.02 Å
B) I-42d, 107.7 Å³ per formula unit, energy above the lowest 0.0 kcal/mol; a = 6.010 Å, c = 11.925 Å
   Al (0.000, 0.500, 0.750): 4 Te at 2.61 Å
   Cu (0.500, 0.000, 0.750): 4 Te at 2.58 Å
   Te (0.746, 0.750, 0.625): 2 Cu at 2.58 Å, 2 Al at 2.61 Å

---

Mixtures of solids and their lowest-energy products at 0 K

Al2Te3 + 6 Li -> 2 Al + 3 Li2Te   -7.99 ± 0.4 eV
8 Bi2O3 + 16 Ce -> 13 Bi + 2 Ce5O9 + 3 Ce2BiO2   -103.12 ± 0.8 eV
Li2Te + K2Te -> 2 KLiTe   -0.37 ± 0.18 eV
K2S + MgS: no products of lower energy found
2 Nb2O5 + 5 Th -> 4 Nb + 5 ThO2   -24.18 ± 0.4 eV
BiBr3 + Tb -> Bi + TbBr3   -5.40 ± 0.1 eV
TlI3 + TcI4: no products of lower energy found
3 PbO2 + 4 Pr -> 3 Pb + 2 Pr2O3   -28.82 ± 0.3 eV

---

Median bond lengths in relaxed crystals

| bond | neighbours | average length, median (Å) | average length, middle 80% (Å) | crystals | example |
| --- | --- | --- | --- | --- | --- |
| Al–Te | 4 | 2.62 | 2.60–2.63 | 22 | AgAlTe2 |
| Ga–Te | 4 | 2.63 | 2.60–2.64 | 52 | Ga2Te3 |
| In–Te | 4 | 2.79 | 2.78–2.80 | 52 | AgInTe2 |
| Tl–Te | 4 | 3.36 | 2.85–3.51 | 8 | CdTl2Te4 |

---

Crystal structures of Ba7Al6Te16 (±4 kcal/mol)

1) P1, 1028.4 Å³ per formula unit, energy above the lowest 0.0 kcal/mol; a = 6.777 Å, b = 7.381 Å, c = 42.935 Å, α = 90.2 °, β = 91.1 °, γ = 106.7 °
   Ba: 6 to 9 Te at 3.27–4.33 Å, 1 to 4 Ba at 4.15–5.14 Å, 0 to 3 Al at 3.60–4.13 Å
   Al: 4 to 5 Te at 2.51–3.14 Å, 0 to 4 Ba at 3.60–4.13 Å
   Te: 1 to 2 Al at 2.51–3.14 Å, 0 to 1 Te at 2.76–2.90 Å, 1 to 4 Ba at 3.27–4.33 Å
2) P1, 1032.1 Å³ per formula unit, energy above the lowest 5.0 kcal/mol; a = 6.778 Å, b = 7.407 Å, c = 43.206 Å, α = 93.6 °, β = 90.7 °, γ = 107.5 °
   Ba: 6 to 8 Te at 3.27–4.19 Å, 2 to 4 Ba at 4.12–5.23 Å, 0 to 3 Al at 3.58–4.17 Å
   Al: 4 Te at 2.51–3.09 Å, 0 to 4 Ba at 3.58–4.17 Å
   Te: 1 to 2 Al at 2.51–3.09 Å, 0 to 2 Te at 2.78–3.13 Å, 1 to 4 Ba at 3.27–4.19 Å

---

Reactions of solids, 0 K

3 BaTe + La2O3 ⟶ 3 BaO + La2Te3   112 ± 8 kcal/mol
3 BaTe + Ga2S3 ⟶ 3 BaS + Ga2Te3   4 ± 8 kcal/mol
BeF2 + ZnBr2 ⟶ BeBr2 + ZnF2   55 ± 1 kcal/mol
SrCl2 + CdF2 ⟶ SrF2 + CdCl2   -20 ± 1 kcal/mol
3 MgSe + Gd2O3 ⟶ 3 MgO + Gd2Se3   -32 ± 8 kcal/mol
Mg3N2 + 2 AlCl3 ⟶ 3 MgCl2 + 2 AlN   -168 ± 10 kcal/mol